Reactions of solids, 0 K (calculated, machine-learned potential)

3 V2O5 + 5 Tl2O -> 2 Tl5V3O10   −149 ± 14 kcal/mol
PbF4 + ZnF2 -> ZnPbF6   −6 ± 1.3 kcal/mol
Li2O + Ce2O3 -> 2 LiCeO2   1 ± 3 kcal/mol
4 K2O + Al2O3 -> K8Al2O7   −67 ± 7 kcal/mol
2 V2O5 + CuO -> CuV4O11   3 ± 6 kcal/mol
2 SiO2 + Cs2O -> Cs2Si2O5   −75 ± 3 kcal/mol
FeBr3 + AgBr -> AgFeBr4   0 ± 1 kcal/mol
2 WCl4 + CoCl2 -> CoW2Cl10   1 ± 2 kcal/mol

---

V2O5 + 2 Tl2O → Tl4V2O7   -2.59 ± 0.2 eV
3 CdTe + K2Te → K2Cd3Te4   -0.40 ± 0.3 eV
2 K2S + GeS2 → K4GeS4   -2.53 ± 0.2 eV
2 BeO + K2O → K2Be2O3   -0.28 ± 0.12 eV
WO3 + Rh2O3 → Rh2WO6   -0.05 ± 0.15 eV
2 WO3 + Li2O → Li2W2O7   -1.81 ± 0.18 eV
2 RbF + HgF2 → Rb2HgF4   -0.26 ± 0.05 eV
NbBr5 + AlBr3 → AlNbBr8   -0.08 ± 0.07 eV

---

Mixtures of solids and their lowest-energy products at 0 K

V2O5 + 5 Ba ⟶ 2 V + 5 BaO
Formation energies (kJ/mol): V2O5 -1569.9; Ba 0.0; V 0.0; BaO -552.8.
ΔE = 2×(0.0) + 5×(-552.8) − 1×(-1569.9) − 5×(0.0) ≈ -1194 ± 20 kJ/mol

BaTe + UTe3 ⟶ BaUTe4
Formation energies (kJ/mol): BaTe -405.5; UTe3 -326.6; BaUTe4 -735.7.
ΔE = 1×(-735.7) − 1×(-405.5) − 1×(-326.6) ≈ -4 ± 17 kJ/mol

MnF2 + 2 Rb ⟶ Mn + 2 RbF
Formation energies (kJ/mol): MnF2 -865.2; Rb 0.0; Mn 0.0; RbF -557.6.
ΔE = 1×(0.0) + 2×(-557.6) − 1×(-865.2) − 2×(0.0) ≈ -250 ± 10 kJ/mol

3 Ga2O3 + 11 K ⟶ K2Ga3 + 3 K3GaO3
Formation energies (kJ/mol): Ga2O3 -1098.82; K 0.00; K2Ga3 -86.89; K3GaO3 -1264.03.
ΔE = 1×(-86.89) + 3×(-1264.03) − 3×(-1098.82) − 11×(0.00) ≈ -583 ± 50 kJ/mol

3 BeI2 + 2 Tb ⟶ 3 Be + 2 TbI3
Formation energies (kJ/mol): BeI2 -210.0; Tb 0.0; Be 0.0; TbI3 -579.6.
ΔE = 3×(0.0) + 2×(-579.6) − 3×(-210.0) − 2×(0.0) ≈ -529 ± 20 kJ/mol

ThI4 + Ga: no products of lower energy found

GeF4 + SbF3: no products of lower energy found

2 SnCl4 + 4 Co ⟶ 3 CoCl2 + SnCl2 + CoSn
Formation energies (kJ/mol): SnCl4 -547.4; Co 0.0; CoCl2 -314.0; SnCl2 -334.0; CoSn -29.2.
ΔE = 3×(-314.0) + 1×(-334.0) + 1×(-29.2) − 2×(-547.4) − 4×(0.0) ≈ -210 ± 30 kJ/mol

HgCl2 + Fe ⟶ Hg + FeCl2
Formation energies (kJ/mol): HgCl2 -230; Fe 0; Hg 0; FeCl2 -345.
ΔE = 1×(0) + 1×(-345) − 1×(-230) − 1×(0) = -115 ± 8 kJ/mol

CrCl3 + UCl6: no products of lower energy found

---

Average Li voltages between lowest structures, 0 K

| composition without Li | step | Li per unit of it | voltage against Li metal (V) | ± (V) |
| --- | --- | --- | --- | --- |
| V3O8 | LiV3O8 to Li5V12O32 | 1 to 1.25 | 3.58 | 0.3 |
| V3O8 | Li5V12O32 to Li3V6O16 | 1.25 to 1.5 | 3.52 | 0.4 |
| V3O8 | Li3V6O16 to Li3V3O8 | 1.5 to 3 | 2.76 | 0.14 |
| V3O8 | Li3V3O8 to Li4V3O8 | 3 to 4 | 2.73 | 0.16 |
| V3P4O14 | V3P4O14 to Li2V3P4O14 | 0 to 2 | 2.72 | 0.14 |
| V3P8O29 | Li6V3P8O29 to Li8V3P8O29 | 6 to 8 | 4.63 | 0.2 |
| V3P8O29 | Li8V3P8O29 to Li9V3P8O29 | 8 to 9 | 3.60 | 0.3 |
| V4P3O12 | V4P3O12 to LiV4P3O12 | 0 to 1 | 2.06 | 0.18 |
| V4P9O32 | Li3V4P9O32 to Li7V4P9O32 | 3 to 7 | 3.79 | 0.15 |
| V5O12 | Li3V5O12 to Li7V5O12 | 3 to 7 | 2.73 | 0.13 |

---

Mixtures of solids and their lowest-energy products at 0 K

2 V2O5 + Ru = RuO2 + 4 VO2   -0.61 ± 0.3 eV
2 AlF3 + 3 U = UAl2 + 2 UF3   -0.80 ± 0.2 eV

---

Average Ca voltages between lowest structures, 0 K (±0.13 V)

composition without Ca: V2O3, V2O5, V2O7, V2P2O9, V3O7, V3P4O14
step: V2O3 to CaV4O6, V2O5 to CaV2O5, Ca2V2O7 to Ca3V2O7, V2P2O9 to CaV2P2O9, V3O7 to CaV3O7, V3P4O14 to CaV3P4O14
Ca per unit of it: 0 to 0.5, 0 to 1, 2 to 3, 0 to 1, 0 to 1, 0 to 1
voltage against Ca metal (V): 1.23, 3.25, 1.93, 3.38, 3.26, 2.77

---

Reactions of solids, 0 K

V2O5 + 2 Ag2O = Ag4V2O7   -98 ± 20 kJ/mol
SnF4 + CoF2 = CoSnF6   -66 ± 6 kJ/mol

---

Crystal structures of V3O5 (±7 meV/atom)

1) P-1, 81.2 Å³ per formula unit, relative energy 0 meV/atom; a = 5.043 Å, b = 5.580 Å, c = 6.947 Å, α = 109.0 °, β = 90.4 °, γ = 116.6 °
   V: 6 O at 1.73–2.17 Å, 0 to 1 V at 2.78 Å
   O: 3 to 4 V at 1.73–2.17 Å
2) P2/c, 81.2 Å³ per formula unit, relative energy 1 meV/atom; a = 6.947 Å, b = 5.053 Å, c = 9.811 Å, β = 109.3 °
   V: 6 O at 1.73–2.16 Å, 0 to 1 V at 2.74–2.80 Å
   O: 3 to 4 V at 1.73–2.16 Å
3) Cc, 81.2 Å³ per formula unit, relative energy 1 meV/atom; a = 9.960 Å, b = 5.054 Å, c = 6.947 Å, β = 111.7 °
   V: 6 O at 1.73–2.15 Å, 0 to 1 V at 2.77 Å
   O: 3 to 4 V at 1.73–2.15 Å